## Relaxed crystal structures (calculated, machine-learned potential, ±0.05 eV/atom)

### Y2TiSi2
Space group P-3m1 (No. 164), 5 atoms in the conventional cell
Cell: a = 3.907 Å, c = 8.744 Å
Y ×2 at 0.6667 0.3333 0.1677; neighbours 3 Si at 2.80 Å, 3 Ti at 3.68 Å, 9 Y at 3.70–3.91 Å
Ti ×1 at 0.0000 0.0000 0.5000; neighbours 6 Si at 2.58 Å, 6 Y at 3.68 Å, 6 Ti at 3.91 Å
Si ×2 at 0.6667 0.3333 0.6424; neighbours 3 Ti at 2.58 Å, 3 Y at 2.80 Å
Volume 115.6 Å³ per formula unit, formation energy -0.428 eV/atom

### Mn13Fe3O32
Space group C2/m (No. 12), 96 atoms in the conventional cell
Cell: a = 11.279 Å, b = 11.343 Å, c = 9.750 Å, β = 124.88 °
Mn ×4 at 0.2500 0.7500 0.5000; neighbours 6 O at 1.90 Å
Mn ×8 at 0.9999 0.8750 0.2497; neighbours 6 O at 1.90 Å
Mn ×8 at 0.9995 0.3751 0.2508; neighbours 6 O at 1.90 Å
Mn ×2 at 0.0000 0.5000 0.0000; neighbours 6 O at 1.90 Å
Mn ×4 at 0.7499 0.5000 0.0011; neighbours 6 O at 1.90 Å
Fe ×4 at 0.0000 0.7507 0.5000; neighbours 6 O at 1.88 Å
Fe ×2 at 0.5000 0.5000 0.0000; neighbours 6 O at 1.88 Å
O ×8 at 0.1176 0.6392 0.4879; neighbours 1 Fe at 1.88 Å, 2 Mn at 1.90 Å
O ×8 at 0.1177 0.1384 0.4869; neighbours 1 Fe at 1.89 Å, 2 Mn at 1.90 Å
O ×8 at 0.1182 0.2504 0.2630; neighbours 3 Mn at 1.90 Å
O ×8 at 0.8950 0.2496 0.2652; neighbours 1 Fe at 1.88 Å, 2 Mn at 1.90 Å
O ×4 at 0.3812 0.5000 0.2362; neighbours 3 Mn at 1.90 Å
O ×4 at 0.6048 0.5000 0.2353; neighbours 1 Fe at 1.89 Å, 2 Mn at 1.90 Å
O ×4 at 0.8810 0.5000 0.2382; neighbours 3 Mn at 1.90 Å
O ×4 at 0.1048 0.5000 0.2373; neighbours 3 Mn at 1.90 Å
O ×8 at 0.8814 0.3882 0.0138; neighbours 3 Mn at 1.90 Å
O ×8 at 0.3827 0.6113 0.0125; neighbours 1 Fe at 1.88 Å, 2 Mn at 1.90 Å
Volume 511.7 Å³ per formula unit, formation energy -1.639 eV/atom

### CsH6C2AsSe2
Space group C2/c (No. 15), 48 atoms in the conventional cell
Cell: a = 9.783 Å, b = 9.980 Å, c = 9.626 Å, β = 117.05 °
Cs ×4 at 0.0000 0.8933 0.2500; neighbours 6 Se at 3.67–3.71 Å, 2 C at 3.90 Å
As ×4 at 0.0000 0.3297 0.2500; neighbours 2 C at 1.93 Å, 2 Se at 2.27 Å
H ×8 at 0.2005 0.3899 0.5171; neighbours 1 C at 1.09 Å
H ×8 at 0.0694 0.5257 0.4325; neighbours 1 C at 1.09 Å
H ×8 at 0.2134 0.4935 0.3709; neighbours 1 C at 1.09 Å
C ×8 at 0.1365 0.4484 0.4114; neighbours 3 H at 1.09 Å, 1 As at 1.93 Å, 1 Cs at 3.90 Å
Se ×8 at 0.8607 0.2106 0.3418; neighbours 1 As at 2.27 Å, 3 Cs at 3.67–3.71 Å
Volume 209.2 Å³ per formula unit, formation energy -0.343 eV/atom

### LiCoPt3O6
Space group Pm (No. 6), 11 atoms in the conventional cell
Cell: a = 6.155 Å, b = 3.112 Å, c = 6.552 Å, β = 105.20 °
Li ×1 at 0.2987 0.0000 0.7554; neighbours 5 O at 1.91–2.26 Å
Co ×1 at 0.4585 0.0000 0.4459; neighbours 6 O at 2.04–2.54 Å
Pt ×1 at 0.9993 0.0000 0.0047; neighbours 4 O at 1.97–2.05 Å
Pt ×1 at 0.9840 0.5000 0.4919; neighbours 6 O at 2.00–2.02 Å
Pt ×1 at 0.5231 0.5000 0.0348; neighbours 5 O at 2.01–2.24 Å
O ×1 at 0.3423 0.0000 0.1073; neighbours 3 Pt at 2.04 Å, 1 Co at 2.15 Å, 1 Li at 2.25 Å
O ×1 at 0.6681 0.0000 0.9277; neighbours 3 Pt at 1.97–2.01 Å, 1 Li at 2.26 Å
O ×1 at 0.0314 0.0000 0.3143; neighbours 3 Pt at 1.99–2.01 Å, 1 Co at 2.54 Å
O ×1 at 0.9732 0.0000 0.6867; neighbours 1 Li at 1.93 Å, 3 Pt at 2.02–2.05 Å
O ×1 at 0.3239 0.5000 0.5936; neighbours 2 Li at 1.91 Å, 1 Pt at 2.02 Å, 2 Co at 2.11 Å
O ×1 at 0.6476 0.5000 0.3876; neighbours 2 Pt at 2.00–2.24 Å, 2 Co at 2.04 Å
Volume 121.1 Å³ per formula unit, formation energy -0.754 eV/atom